# Relaxed crystal structure (computed, ±3 kJ/mol per atom)

### MgMn2V2O8
Space group Amm2 (No. 38), 26 atoms in the conventional cell
Cell: a = 6.336 Å, b = 5.562 Å, c = 9.775 Å
Mg ×2 at 0.0000 0.5000 0.6593; neighbours 4 O at 1.93–1.98 Å
Mn ×4 at 0.2746 0.0000 0.9198; neighbours 5 O at 2.04–2.28 Å
V ×2 at 0.0000 0.5000 0.9237; neighbours 4 O at 1.67–1.76 Å
V ×2 at 0.5000 0.0000 0.6076; neighbours 4 O at 1.70–1.76 Å
O ×4 at 0.2843 0.0000 0.7107; neighbours 1 V at 1.70 Å, 1 Mn at 2.04 Å
O ×4 at 0.5000 0.2584 0.5040; neighbours 1 V at 1.76 Å, 2 Mn at 2.13 Å
O ×4 at 0.0000 0.7180 0.5053; neighbours 1 V at 1.76 Å, 1 Mg at 1.93 Å, 2 Mn at 2.28 Å
O ×4 at 0.7987 0.5000 0.8140; neighbours 1 V at 1.67 Å, 1 Mg at 1.98 Å
Volume 172.3 Å³ per formula unit, formation energy -2858 kJ/mol